Relaxed crystal structures (calculated, from a machine-learned potential, ±1.2 kcal/mol per atom)

### LuAg2
Space group I4/mmm (No. 139), 6 atoms in the conventional cell
Cell: a = 3.610 Å, c = 9.072 Å
Lu ×2 at 0.5000 0.5000 0.5000; neighbours 10 Ag at 2.98 Å, 4 Lu at 3.61 Å
Ag ×4 at 0.5000 0.5000 0.1699; neighbours 9 Ag at 2.94–3.61 Å, 5 Lu at 2.98 Å
Volume 59.1 Å³ per formula unit, formation energy −21 kcal/mol
Same arrangement of atoms: ZrAg2, MnAu2

---

### AgLuO2
Space group R-3m (No. 166), 12 atoms in the conventional cell
Cell: a = 3.402 Å, c = 18.590 Å
Lu ×3 at 0.6667 0.3333 0.8333; neighbours 6 O at 2.22 Å
Ag ×3 at 0.0000 0.0000 0.0000; neighbours 2 O at 2.06 Å
O ×6 at 0.0000 0.0000 0.8894; neighbours 1 Ag at 2.06 Å, 3 Lu at 2.22 Å
Volume 62.1 Å³ per formula unit, formation energy −234 kcal/mol
Same arrangement of atoms: AgScO2

---

### Ag2LuTa5O15
Space group Cm (No. 8), 92 atoms in the conventional cell
Cell: a = 17.554 Å, b = 17.481 Å, c = 3.887 Å, β = 90.04 °
Lu ×4 at 0.7506 0.2492 0.4758; neighbours 12 O at 2.30–3.10 Å
Ta ×2 at 0.9995 0.0000 0.9194; neighbours 6 O at 1.82–2.07 Å
Ta ×2 at 0.5000 0.0000 0.0035; neighbours 6 O at 1.86–2.02 Å
Ta ×4 at 0.1062 0.8165 0.0020; neighbours 6 O at 1.89–2.03 Å
Ta ×4 at 0.3944 0.6841 0.0025; neighbours 6 O at 1.88–2.03 Å
Ta ×4 at 0.8155 0.3930 0.0010; neighbours 6 O at 1.91–2.03 Å
Ta ×4 at 0.6847 0.8930 0.0023; neighbours 6 O at 1.91–2.03 Å
Ag ×2 at 0.8347 0.0000 0.3520; neighbours 3 O at 2.49–2.54 Å
Ag ×2 at 0.6656 0.5000 0.3458; neighbours 5 O at 2.48–2.74 Å
Ag ×4 at 0.0016 0.6652 0.4780; neighbours 3 O at 2.60–2.65 Å
O ×4 at 0.1163 0.7994 0.5133; neighbours 2 Ta at 1.93–2.02 Å, 1 Lu at 2.52 Å
O ×4 at 0.3832 0.7009 0.5137; neighbours 2 Ta at 1.93–2.02 Å, 1 Lu at 2.48 Å
O ×4 at 0.8110 0.3756 0.5167; neighbours 2 Ta at 1.91–2.03 Å, 1 Lu at 2.46 Å
O ×4 at 0.6886 0.8758 0.5181; neighbours 2 Ta at 1.91–2.03 Å, 1 Lu at 2.45 Å
O ×2 at 0.7853 0.5000 0.0079; neighbours 2 Ta at 1.94 Å, 1 Ag at 2.48 Å
O ×2 at 0.7150 0.0000 0.0094; neighbours 2 Ta at 1.94 Å, 1 Ag at 2.49 Å
O ×4 at 0.4999 0.7245 0.0276; neighbours 2 Ta at 1.99–2.00 Å, 1 Ag at 2.60 Å
O ×2 at 0.9985 0.0000 0.4510; neighbours 2 Ta at 1.82–2.07 Å
O ×2 at 0.5002 0.0000 0.5239; neighbours 2 Ta at 1.86–2.02 Å
O ×4 at 0.1740 0.7226 0.0094; neighbours 2 Ta at 2.03 Å, 2 Lu at 2.30–2.52 Å
O ×4 at 0.3256 0.7776 0.0085; neighbours 2 Ta at 2.02 Å, 2 Lu at 2.30–2.50 Å
O ×4 at 0.7077 0.3635 0.0547; neighbours 2 Ta at 1.97 Å, 2 Lu at 2.69–3.10 Å, 1 Ag at 2.74 Å
O ×4 at 0.7917 0.8624 0.0580; neighbours 2 Ta at 1.96–1.99 Å, 2 Lu at 2.64–3.07 Å
O ×4 at 0.0765 0.9202 0.9753; neighbours 2 Ta at 1.89–1.96 Å, 1 Ag at 2.54 Å
O ×4 at 0.4221 0.5802 0.9743; neighbours 2 Ta at 1.88–1.96 Å, 1 Ag at 2.54 Å
O ×4 at 0.4224 0.9167 0.0309; neighbours 2 Ta at 1.93–2.00 Å, 1 Ag at 2.65 Å
O ×4 at 0.5774 0.9165 0.0317; neighbours 2 Ta at 1.93–2.00 Å, 1 Ag at 2.61 Å
Volume 298.2 Å³ per formula unit, formation energy −1473 kcal/mol

---

### LuAgPb
Space group P-62m (No. 189), 9 atoms in the conventional cell
Cell: a = 7.321 Å, c = 4.410 Å
Lu ×3 at 0.5742 0.0000 0.5000; neighbours 5 Pb at 3.10–3.12 Å, 6 Ag at 3.26–3.49 Å, 6 Lu at 3.78–4.41 Å
Ag ×3 at 0.7534 0.7534 0.0000; neighbours 4 Pb at 2.81–2.85 Å, 2 Ag at 3.13 Å, 6 Lu at 3.26–3.49 Å
Pb ×1 at 0.0000 0.0000 0.5000; neighbours 6 Ag at 2.85 Å, 3 Lu at 3.12 Å
Pb ×2 at 0.3333 0.6667 0.0000; neighbours 3 Ag at 2.81 Å, 6 Lu at 3.10 Å
Volume 68.2 Å³ per formula unit, formation energy −31 kcal/mol
Same arrangement of atoms: MgPrTl, ZrRuP, YbPdAs, ErAgSn


Relaxed crystal structure (±0.05 eV/atom)

### Lu2PtAg
Space group Fm-3m (No. 225), 16 atoms in the conventional cell
Cell: a = 6.887 Å
Lu ×8 at 0.2500 0.7500 0.2500; neighbours 4 Pt at 2.98 Å, 4 Ag at 2.98 Å, 6 Lu at 3.44 Å
Ag ×4 at 0.0000 0.0000 0.0000; neighbours 8 Lu at 2.98 Å, 6 Pt at 3.44 Å
Pt ×4 at 0.0000 0.0000 0.5000; neighbours 8 Lu at 2.98 Å, 6 Ag at 3.44 Å
Volume 81.7 Å³ per formula unit, formation energy -0.793 eV/atom
Same arrangement of atoms: MgRh2Sb, LiIr2Sn, Tb2IrAg, Y2RuPd